# Relaxed crystal structures (computed, from a machine-learned potential, ±0.7 kcal/mol per atom)

NaBF4
Space group Cmcm (No. 63), 24 atoms in the conventional cell
Cell: a = 6.752 Å, b = 6.080 Å, c = 6.746 Å
Na ×4 at 0.0000 0.3511 0.2500; neighbours 8 F at 2.28–2.52 Å
B ×4 at 0.0000 0.8469 0.2500; neighbours 4 F at 1.39 Å
F ×8 at 0.0000 0.7119 0.4173; neighbours 1 B at 1.40 Å, 2 Na at 2.28–2.47 Å
F ×8 at 0.6676 0.5196 0.7500; neighbours 1 B at 1.39 Å, 2 Na at 2.38–2.52 Å
Volume 69.2 Å³ per formula unit, formation energy -445 kcal/mol

Fe2VBO5
Space group Pbam (No. 55), 36 atoms in the conventional cell
Cell: a = 9.437 Å, b = 12.339 Å, c = 3.018 Å
V ×4 at 0.7447 0.3872 0.0000; neighbours 6 O at 2.00–2.08 Å
Fe ×2 at 0.5000 0.5000 0.5000; neighbours 6 O at 2.03–2.18 Å
Fe ×4 at 0.4991 0.2252 0.5000; neighbours 6 O at 1.96–2.19 Å
Fe ×2 at 0.5000 0.0000 0.0000; neighbours 6 O at 2.05–2.13 Å
B ×4 at 0.7676 0.1378 0.0000; neighbours 3 O at 1.38 Å
O ×4 at 0.6109 0.3592 0.5000; neighbours 2 Fe at 1.96–2.03 Å, 2 V at 2.00 Å
O ×4 at 0.6218 0.1380 0.0000; neighbours 1 B at 1.38 Å, 3 Fe at 2.05–2.19 Å
O ×4 at 0.8820 0.4176 0.5000; neighbours 2 V at 2.02 Å, 3 Fe at 2.08–2.13 Å
O ×4 at 0.8399 0.2348 0.0000; neighbours 1 B at 1.38 Å, 1 V at 2.08 Å, 2 Fe at 2.19 Å
O ×4 at 0.8427 0.0419 0.0000; neighbours 1 B at 1.38 Å, 1 V at 2.08 Å, 2 Fe at 2.18 Å
Volume 87.9 Å³ per formula unit, formation energy -447 kcal/mol

SrLaMnTiO6
Space group P1 (No. 1), 20 atoms in the conventional cell
Cell: a = 5.569 Å, b = 5.588 Å, c = 7.640 Å, α = 89.70 °, β = 89.66 °, γ = 86.75 °
Sr ×1 at 0.9885 0.0017 0.2499; neighbours 12 O at 2.50–3.10 Å
Sr ×1 at 0.5171 0.4995 0.7507; neighbours 12 O at 2.51–3.13 Å
La ×1 at 0.4748 0.4954 0.2508; neighbours 12 O at 2.45–3.23 Å
La ×1 at 0.0220 0.9937 0.7499; neighbours 12 O at 2.45–3.15 Å
Ti ×1 at 0.5038 0.9985 0.5006; neighbours 6 O at 1.92–1.98 Å
Ti ×1 at 0.9975 0.4997 0.0014; neighbours 6 O at 1.91–1.98 Å
Mn ×1 at 0.9987 0.4979 0.5007; neighbours 6 O at 1.91–2.18 Å
Mn ×1 at 0.5022 0.9992 0.9998; neighbours 6 O at 1.91–2.17 Å
O ×1 at 0.9968 0.4319 0.7478; neighbours 1 Mn at 1.92 Å, 1 Ti at 1.98 Å, 2 La at 2.45–3.15 Å, 2 Sr at 2.68–2.94 Å
O ×1 at 0.5103 0.9323 0.2473; neighbours 1 Mn at 1.93 Å, 1 Ti at 1.97 Å, 2 La at 2.46–3.14 Å, 2 Sr at 2.71–2.91 Å
O ×1 at 0.7792 0.7738 0.5356; neighbours 1 Mn at 1.93 Å, 1 Ti at 1.95 Å, 2 La at 2.50–3.23 Å, 2 Sr at 2.72–2.80 Å
O ×1 at 0.7394 0.2908 0.0320; neighbours 1 Ti at 1.91 Å, 1 Mn at 2.17 Å, 2 La at 2.46–3.10 Å, 2 Sr at 2.66–2.71 Å
O ×1 at 0.7713 0.7765 0.9634; neighbours 1 Mn at 1.91 Å, 1 Ti at 1.96 Å, 2 La at 2.50–3.20 Å, 2 Sr at 2.71–2.84 Å
O ×1 at 0.7094 0.2603 0.4677; neighbours 1 Ti at 1.92 Å, 1 Mn at 2.16 Å, 2 La at 2.45–3.10 Å, 2 Sr at 2.65–2.73 Å
O ×1 at 0.4857 0.0536 0.7520; neighbours 1 Mn at 1.92 Å, 1 Ti at 1.95 Å, 2 Sr at 2.51–3.09 Å, 2 La at 2.62–2.99 Å
O ×1 at 0.0056 0.5544 0.2526; neighbours 1 Mn at 1.92 Å, 1 Ti at 1.95 Å, 2 Sr at 2.50–3.10 Å, 2 La at 2.62–2.99 Å
O ×1 at 0.2814 0.7494 0.5273; neighbours 1 Ti at 1.92 Å, 1 Mn at 2.18 Å, 2 Sr at 2.53–2.98 Å, 2 La at 2.57–2.73 Å
O ×1 at 0.2381 0.2344 0.0326; neighbours 1 Mn at 1.93 Å, 1 Ti at 1.96 Å, 2 Sr at 2.56–3.07 Å, 2 La at 2.63–2.86 Å
O ×1 at 0.2489 0.7221 0.9704; neighbours 1 Ti at 1.94 Å, 1 Mn at 2.17 Å, 2 Sr at 2.52–2.97 Å, 2 La at 2.55–2.76 Å
O ×1 at 0.2292 0.2348 0.4675; neighbours 1 Mn at 1.91 Å, 1 Ti at 1.98 Å, 2 Sr at 2.55–3.13 Å, 2 La at 2.63–2.81 Å
Volume 118.7 Å³ per formula unit, formation energy -743 kcal/mol